# Mixtures of solids and their lowest-energy products at 0 K (calculated)

Y2O3 + ZnO: no products of lower energy found
3 NiTe + 2 Pr -> 3 Ni + Pr2Te3   −159 ± 7 kcal/mol


NdI3 + DyI3: no products of lower energy found
ZnTe + Eu = Zn + EuTe   -2.79 ± 0.12 eV
10 UO3 + 15 Zr = 10 UO2 + 4 Zr3O + 3 ZrO2   -42.96 ± 0.8 eV
SnI2 + Ba = Sn + BaI2   -4.77 ± 0.08 eV
Sc2O3 + Ag2O = 2 AgScO2   -0.28 ± 0.13 eV
PrBr3 + Ce = Pr + CeBr3   -0.18 ± 0.1 eV
2 Sb2O5 + 2 PbO2 = O2 + 2 PbSb2O6   -1.81 ± 0.4 eV
OsS2 + Bi: no products of lower energy found
BeS + As2S3: no products of lower energy found
Gd2O3 + CeO2: no products of lower energy found


LiBr + MnBr2: no products of lower energy found
3 As2O5 + 10 Nd = 6 As + 5 Nd2O3   -65.24 ± 0.6 eV


2 IrCl3 + 3 Pd ⟶ 2 Ir + 3 PdCl2   -6 ± 5 kcal/mol
Li2O + Y2O3: no products of lower energy found
3 SnS2 + 2 P2S3 ⟶ SnP2S6 + 2 SnPS3   -20 ± 10 kcal/mol
SrCl2 + Mo: no products of lower energy found
BaSe + Tm2Se3 ⟶ BaTm2Se4   -13 ± 5 kcal/mol
H2S + Gd2S3: no products of lower energy found
CoI2 + Fe ⟶ Co + FeI2   -6 ± 1.8 kcal/mol
9 GeSe + 9 Cu ⟶ 5 Ge + Cu3Ge + 3 Cu2GeSe3   -52 ± 20 kcal/mol
TmCl3 + PaCl5: no products of lower energy found
SiF4 + TaF5: no products of lower energy found


TbN + NdN: no products of lower energy found
TlCl + TbCl3: no products of lower energy found
SnBr2 + Cr ⟶ Sn + CrBr2   −0.50 ± 0.08 eV
PdCl2 + FeCl2: no products of lower energy found
MgF2 + Ru: no products of lower energy found
Cr2O3 + V2O5 ⟶ 2 CrVO4   −0.37 ± 0.2 eV
3 ThI4 + 4 Pm ⟶ 3 Th + 4 PmI3   −4.09 ± 0.4 eV
Sc2O3 + Bi2O3: no products of lower energy found
LiI + Ga: no products of lower energy found
Cs2S + Al: no products of lower energy found


Au2O3 + PbO2: no products of lower energy found
OsO2 + Sn = Os + SnO2   -293 ± 8 kJ/mol